## Crystal structures (calculated, ±0.03 eV/atom)

### Li2Ni3BiO8
Space group R-3 (No. 148), 42 atoms in the conventional cell
Cell: a = 5.802 Å, c = 15.096 Å
Li ×6 at 0.3333 0.6667 0.5422; neighbours 4 O at 1.91–2.25 Å
Ni ×9 at 0.1667 0.3333 0.3333; neighbours 6 O at 1.89–2.12 Å
Bi ×3 at 0.0000 0.0000 0.5000; neighbours 6 O at 2.09 Å
O ×18 at 0.6851 0.8154 0.5895; neighbours 2 Ni at 1.89–2.12 Å, 1 Li at 1.91 Å, 1 Bi at 2.09 Å
O ×6 at 0.6667 0.3333 0.6066; neighbours 3 Ni at 1.90 Å, 1 Li at 2.25 Å
Volume 146.7 Å³ per formula unit, formation energy -1.285 eV/atom
Same arrangement of atoms: Li2V3SbO8, Li2Ni3SbO8, Li2Mn3SbO8

---

### Li5CoO3F
Space group P-1 (No. 2), 20 atoms in the conventional cell
Cell: a = 4.634 Å, b = 6.435 Å, c = 6.546 Å, α = 89.52 °, β = 79.29 °, γ = 79.87 °
Li ×2 at 0.6272 0.4241 0.8389; neighbours 3 O at 1.89–1.94 Å, 1 F at 1.99 Å
Li ×2 at 0.6276 0.8357 0.4227; neighbours 3 O at 1.90–1.94 Å, 1 F at 1.99 Å
Li ×2 at 0.6207 0.1400 0.1424; neighbours 2 O at 1.86–1.90 Å, 2 F at 2.00–2.08 Å
Li ×2 at 0.8823 0.0888 0.6565; neighbours 3 O at 1.88–1.93 Å, 1 F at 1.96 Å
Li ×2 at 0.8838 0.6562 0.0862; neighbours 3 O at 1.87–1.94 Å, 1 F at 1.98 Å
Co ×2 at 0.1270 0.6272 0.6280; neighbours 4 O at 1.88–1.97 Å
O ×2 at 0.7501 0.3977 0.1053; neighbours 5 Li at 1.86–1.93 Å, 1 Co at 1.93 Å
O ×2 at 0.0021 0.3617 0.6428; neighbours 2 Co at 1.89–1.97 Å, 4 Li at 1.93 Å
O ×2 at 0.7530 0.1086 0.3999; neighbours 1 Co at 1.88 Å, 5 Li at 1.88–1.94 Å
F ×2 at 0.5003 0.1440 0.8510; neighbours 6 Li at 1.96–2.08 Å
Volume 94.4 Å³ per formula unit, formation energy -2.068 eV/atom